## Relaxed crystal structure (computed, from a machine-learned potential, ±5 kJ/mol per atom)

### CrHC7NO5F2
Space group P-1 (No. 2), 34 atoms in the conventional cell
Cell: a = 6.389 Å, b = 8.372 Å, c = 9.264 Å, α = 93.46 °, β = 109.55 °, γ = 98.13 °
Cr ×2; neighbours 6 C at 1.89–1.95 Å
H ×2; neighbours 1 C at 1.09 Å
C ×2; neighbours 1 O at 1.14 Å, 1 Cr at 1.89 Å
C ×2; neighbours 1 O at 1.14 Å, 1 Cr at 1.91 Å
C ×2; neighbours 1 O at 1.14 Å, 1 Cr at 1.90 Å
C ×2; neighbours 1 O at 1.14 Å, 1 Cr at 1.90 Å
C ×2; neighbours 1 O at 1.14 Å, 1 Cr at 1.90 Å
C ×2; neighbours 1 N at 1.17 Å, 1 Cr at 1.95 Å
C ×2; neighbours 1 H at 1.09 Å, 2 F at 1.34 Å, 1 N at 1.41 Å
N ×2; neighbours 2 C at 1.17–1.41 Å
O ×2; neighbours 1 C at 1.14 Å
O ×2; neighbours 1 C at 1.14 Å
O ×2; neighbours 1 C at 1.14 Å
O ×2; neighbours 1 C at 1.14 Å
O ×2; neighbours 1 C at 1.14 Å
F ×2; neighbours 1 C at 1.35 Å
F ×2; neighbours 1 C at 1.34 Å
Volume 229.6 Å³ per formula unit, formation energy -1198 kJ/mol

## Relaxed crystal structure (±0.03 eV/atom)

Na2CrCPO7
Space group P2_1/m (No. 11), 24 atoms in the conventional cell
Cell: a = 5.118 Å, b = 6.418 Å, c = 8.824 Å, β = 91.32 °
Na ×4 at 0.2647 0.4898 0.2323
Cr ×2 at 0.7138 0.7500 0.3501
P ×2 at 0.7853 0.2500 0.4244
C ×2 at 0.7851 0.7500 0.0819
O ×2 at 0.1760 0.2500 0.0556
O ×2 at 0.5552 0.7500 0.1426
O ×2 at 0.9726 0.7500 0.1859
O ×2 at 0.3505 0.7500 0.4223
O ×2 at 0.0855 0.2500 0.4527
O ×4 at 0.7044 0.0576 0.3328
Volume 144.9 Å³ per formula unit, formation energy -2.270 eV/atom

## Cr3C2 polymorphs (±7 meV/atom)

A) Cmcm, 45.3 Å³ per formula unit, energy above the lowest 36 meV/atom
   Cr: 4 C at 1.95 Å, 12 Cr at 2.67–2.91 Å
   Cr: 5 C at 2.00–2.41 Å, 11 Cr at 2.48–2.91 Å
   C: 8 Cr at 1.96–2.41 Å
   C: 6 Cr at 1.95–2.00 Å
B) Pnma, 44.2 Å³ per formula unit, energy above the lowest 0 meV/atom
   Cr: 5 C at 2.03–2.64 Å, 11 Cr at 2.57–2.80 Å
   Cr: 5 C at 2.01–2.10 Å, 10 Cr at 2.52–2.81 Å
   Cr: 5 C at 2.03–2.10 Å, 9 Cr at 2.52–2.80 Å
   C: 8 Cr at 2.01–2.64 Å
   C: 7 Cr at 2.03–2.25 Å

## Relaxed crystal structures (±0.03 eV per atom)

K3CrC5N6O
Space group Pc (No. 7), 64 atoms in the conventional cell
Cell: a = 8.410 Å, b = 13.570 Å, c = 13.187 Å, β = 129.57 °
K ×2 at 0.4956 0.4797 0.9990; neighbours 2 O at 2.81–2.90 Å, 4 N at 2.87–3.03 Å
K ×2 at 0.2916 0.7453 0.7924; neighbours 7 N at 2.83–3.21 Å
K ×2 at 0.7295 0.0156 0.9780; neighbours 6 N at 2.70–3.06 Å
K ×2 at 0.4743 0.7416 0.2240; neighbours 2 O at 2.76–2.94 Å, 5 N at 2.82–3.19 Å
K ×2 at 0.7802 0.2481 0.2793; neighbours 7 N at 2.80–3.27 Å
K ×2 at 0.9571 0.2537 0.7073; neighbours 2 O at 2.76–2.96 Å, 5 N at 2.82–3.16 Å
Cr ×2 at 0.2324 0.0125 0.9834; neighbours 6 C at 2.06–2.07 Å
Cr ×2 at 0.0081 0.4824 0.0060; neighbours 2 N at 1.68–2.09 Å, 4 C at 2.06 Å
C ×2 at 0.1133 0.9108 0.0367; neighbours 1 N at 1.17 Å, 1 Cr at 2.07 Å
C ×2 at 0.7979 0.4144 0.4705; neighbours 1 N at 1.17 Å, 1 Cr at 2.06 Å
C ×2 at 0.9982 0.8887 0.4200; neighbours 1 N at 1.17 Å, 1 Cr at 2.07 Å
C ×2 at 0.1442 0.4105 0.4723; neighbours 1 N at 1.17 Å, 1 Cr at 2.07 Å
C ×2 at 0.2470 0.6132 0.5717; neighbours 1 N at 1.17 Å, 1 Cr at 2.06 Å
C ×2 at 0.4637 0.0865 0.5414; neighbours 1 N at 1.17 Å, 1 Cr at 2.07 Å
C ×2 at 0.4129 0.0755 0.1673; neighbours 1 N at 1.17 Å, 1 Cr at 2.06 Å
C ×2 at 0.8969 0.3900 0.0721; neighbours 1 N at 1.17 Å, 1 Cr at 2.06 Å
C ×2 at 0.0592 0.9406 0.8055; neighbours 1 N at 1.17 Å, 1 Cr at 2.06 Å
C ×2 at 0.3433 0.1094 0.9207; neighbours 1 N at 1.17 Å, 1 Cr at 2.07 Å
N ×2 at 0.0403 0.8511 0.0596; neighbours 1 C at 1.17 Å, 4 K at 2.83–3.19 Å
N ×2 at 0.2026 0.5343 0.1991; neighbours 1 O at 1.24 Å, 1 Cr at 2.09 Å
N ×2 at 0.3899 0.3373 0.1123; neighbours 1 C at 1.17 Å, 3 K at 2.81–3.18 Å
N ×2 at 0.5147 0.8873 0.7707; neighbours 1 C at 1.17 Å, 3 K at 2.73–2.84 Å
N ×2 at 0.2250 0.3501 0.4559; neighbours 1 C at 1.17 Å, 4 K at 2.86–3.20 Å
N ×2 at 0.8545 0.5610 0.3514; neighbours 1 O at 1.20 Å, 1 Cr at 1.68 Å
N ×2 at 0.9702 0.8905 0.7123; neighbours 1 C at 1.17 Å, 3 K at 2.70–2.95 Å
N ×2 at 0.8641 0.1664 0.8819; neighbours 1 C at 1.17 Å, 3 K at 2.82–3.10 Å
N ×2 at 0.8337 0.3447 0.1149; neighbours 1 C at 1.17 Å, 3 K at 2.80–3.21 Å
N ×2 at 0.4037 0.1608 0.8808; neighbours 1 C at 1.17 Å, 3 K at 2.82–3.16 Å
N ×2 at 0.5885 0.1438 0.5678; neighbours 1 C at 1.17 Å, 4 K at 2.82–3.18 Å
N ×2 at 0.6745 0.6410 0.9506; neighbours 1 C at 1.17 Å, 4 K at 2.86–3.27 Å
O ×2 at 0.7443 0.5925 0.2408; neighbours 1 N at 1.20 Å, 3 K at 2.90–2.96 Å
O ×2 at 0.2486 0.6157 0.2541; neighbours 1 N at 1.24 Å, 3 K at 2.76–2.81 Å
Volume 290.0 Å³ per formula unit, formation energy -4.04 eV per formula unit

KCrC4O13
Space group P2/c (No. 13), 38 atoms in the conventional cell
Cell: a = 6.657 Å, b = 4.606 Å, c = 18.696 Å, β = 94.81 °
K ×2 at 0.0000 0.9844 0.2500; neighbours 6 O at 2.67–2.92 Å
Cr ×2 at 0.5000 0.5000 0.0000; neighbours 6 O at 1.91–2.19 Å
C ×4 at 0.6325 0.2072 0.1230; neighbours 2 O at 1.21–1.30 Å, 1 C at 1.55 Å
C ×4 at 0.7810 0.4627 0.1165; neighbours 2 O at 1.22–1.30 Å, 1 C at 1.55 Å
O ×4 at 0.5013 0.1883 0.0678; neighbours 1 C at 1.30 Å, 1 Cr at 1.91 Å
O ×4 at 0.7339 0.6227 0.0606; neighbours 1 C at 1.30 Å, 1 Cr at 1.93 Å
O ×4 at 0.6433 0.0487 0.1751; neighbours 1 C at 1.21 Å, 1 K at 2.67 Å
O ×4 at 0.9251 0.4978 0.1604; neighbours 1 C at 1.22 Å, 2 K at 2.82–2.92 Å
O ×4 at 0.2777 0.6844 0.0672; neighbours 1 O at 1.20 Å, 1 Cr at 2.19 Å
O ×4 at 0.1463 0.8528 0.0478; neighbours 1 O at 1.20 Å
O ×2 at 0.5000 0.5919 0.2500
Volume 285.6 Å³ per formula unit, formation energy -17.25 eV per formula unit

Li12MnCr3C4P4O28
Space group Pm (No. 6), 52 atoms in the conventional cell
Cell: a = 8.595 Å, b = 6.357 Å, c = 9.787 Å, β = 95.86 °
Li ×1 at 0.8940 0.0000 0.4099; neighbours 4 O at 1.85–2.11 Å
Li ×1 at 0.8911 0.0000 0.8992; neighbours 4 O at 1.81–2.11 Å
Li ×2 at 0.7354 0.2265 0.1438; neighbours 5 O at 2.06–2.28 Å
Li ×2 at 0.7336 0.2304 0.6396; neighbours 5 O at 2.09–2.24 Å
Li ×2 at 0.2698 0.7317 0.3597; neighbours 5 O at 2.07–2.21 Å
Li ×2 at 0.2621 0.7236 0.8591; neighbours 5 O at 2.08–2.29 Å
Li ×1 at 0.1102 0.5000 0.0975; neighbours 4 O at 1.82–2.10 Å
Li ×1 at 0.1119 0.5000 0.5944; neighbours 4 O at 1.81–2.08 Å
Mn ×1 at 0.3439 0.0000 0.6094; neighbours 6 O at 2.05–2.41 Å
Cr ×1 at 0.6667 0.5000 0.4017; neighbours 6 O at 2.01–2.42 Å
Cr ×1 at 0.6666 0.5000 0.9021; neighbours 6 O at 2.01–2.43 Å
Cr ×1 at 0.3312 0.0000 0.0969; neighbours 6 O at 2.01–2.44 Å
P ×1 at 0.5943 0.0000 0.3667; neighbours 4 O at 1.52–1.55 Å
P ×1 at 0.5930 0.0000 0.8698; neighbours 4 O at 1.52–1.54 Å
P ×1 at 0.4057 0.5000 0.1296; neighbours 4 O at 1.52–1.55 Å
P ×1 at 0.4049 0.5000 0.6288; neighbours 4 O at 1.52 Å
C ×1 at 0.9593 0.5000 0.3363; neighbours 3 O at 1.27–1.31 Å
C ×1 at 0.9591 0.5000 0.8357; neighbours 3 O at 1.26–1.31 Å
C ×1 at 0.0393 0.0000 0.1655; neighbours 3 O at 1.26–1.31 Å
C ×1 at 0.0416 0.0000 0.6664; neighbours 3 O at 1.27–1.30 Å
O ×1 at 0.9462 0.5000 0.4641; neighbours 1 C at 1.27 Å, 1 Li at 1.81 Å, 1 Cr at 2.42 Å
O ×1 at 0.9070 0.0000 0.2155; neighbours 1 C at 1.28 Å, 3 Li at 1.92–2.13 Å
O ×1 at 0.9477 0.5000 0.9636; neighbours 1 C at 1.26 Å, 1 Li at 1.82 Å, 1 Cr at 2.43 Å
O ×1 at 0.8303 0.5000 0.2529; neighbours 1 C at 1.31 Å, 1 Cr at 2.12 Å, 2 Li at 2.16 Å
O ×1 at 0.9015 0.0000 0.7032; neighbours 1 C at 1.29 Å, 3 Li at 1.93–2.11 Å
O ×1 at 0.8297 0.5000 0.7532; neighbours 1 C at 1.31 Å, 1 Cr at 2.12 Å, 2 Li at 2.16 Å
O ×2 at 0.6937 0.1876 0.4268; neighbours 1 P at 1.55 Å, 1 Cr at 2.01 Å, 2 Li at 2.09–2.11 Å
O ×2 at 0.6936 0.1875 0.9256; neighbours 1 P at 1.54 Å, 1 Cr at 2.01 Å, 2 Li at 2.11–2.14 Å
O ×1 at 0.5703 0.5000 0.0851; neighbours 1 P at 1.52 Å, 1 Cr at 2.05 Å, 2 Li at 2.28 Å
O ×1 at 0.5880 0.0000 0.2095; neighbours 1 P at 1.53 Å, 2 Li at 2.06 Å, 1 Cr at 2.36 Å
O ×1 at 0.5706 0.5000 0.5859; neighbours 1 P at 1.52 Å, 1 Cr at 2.06 Å, 2 Li at 2.24 Å
O ×1 at 0.5795 0.0000 0.7112; neighbours 1 P at 1.54 Å, 2 Li at 2.14 Å, 1 Mn at 2.16 Å
O ×1 at 0.4146 0.5000 0.2866; neighbours 1 P at 1.53 Å, 2 Li at 2.10 Å, 1 Cr at 2.34 Å
O ×1 at 0.4292 0.0000 0.4090; neighbours 1 P at 1.52 Å, 1 Mn at 2.16 Å, 2 Li at 2.21 Å
O ×1 at 0.4131 0.5000 0.7862; neighbours 1 P at 1.54 Å, 2 Li at 2.10 Å, 1 Cr at 2.35 Å
O ×1 at 0.4286 0.0000 0.9138; neighbours 1 P at 1.52 Å, 1 Cr at 2.05 Å, 2 Li at 2.29 Å
O ×2 at 0.3057 0.3126 0.0708; neighbours 1 P at 1.55 Å, 1 Cr at 2.01 Å, 2 Li at 2.08–2.10 Å
O ×2 at 0.3058 0.6869 0.5698; neighbours 1 P at 1.54 Å, 1 Mn at 2.05 Å, 2 Li at 2.07 Å
O ×1 at 0.1698 0.0000 0.2464; neighbours 1 C at 1.31 Å, 1 Cr at 2.12 Å, 2 Li at 2.16 Å
O ×1 at 0.0932 0.5000 0.2893; neighbours 1 C at 1.28 Å, 3 Li at 1.90–2.18 Å
O ×1 at 0.1616 0.0000 0.7584; neighbours 1 C at 1.30 Å, 2 Li at 2.15 Å, 1 Mn at 2.25 Å
O ×1 at 0.0488 0.0000 0.0374; neighbours 1 C at 1.26 Å, 1 Li at 1.81 Å, 1 Cr at 2.44 Å
O ×1 at 0.0926 0.5000 0.7875; neighbours 1 C at 1.28 Å, 3 Li at 1.91–2.10 Å
O ×1 at 0.0659 0.0000 0.5407; neighbours 1 C at 1.27 Å, 1 Li at 1.85 Å, 1 Mn at 2.41 Å
Volume 532.0 Å³ per formula unit, formation energy -118.85 eV per formula unit